## Crystal structures (calculated, from a machine-learned potential, ±1.2 kcal/mol per atom)

TiTaCo
Space group Amm2 (No. 38), 24 atoms in the conventional cell
Cell: a = 7.949 Å, b = 5.108 Å, c = 8.755 Å
Ta ×4 at 0.3169 0.0000 0.3255
Ta ×4 at 0.1996 0.0000 0.6562
Ti ×2 at 0.5000 0.0000 0.8451
Ti ×4 at 0.0000 0.7496 0.4106
Ti ×2 at 0.0000 0.0000 0.1662
Co ×4 at 0.2508 0.0000 0.0044
Co ×4 at 0.5000 0.2434 0.5976
Volume 44.4 Å³ per formula unit, formation energy -9 kcal/mol

---

ZrTaCo4
Space group F-43m (No. 216), 24 atoms in the conventional cell
Cell: a = 6.816 Å
Zr ×4 at 0.0000 0.0000 0.5000
Ta ×4 at 0.2500 0.7500 0.2500
Co ×16 at 0.8752 0.8752 0.1248
Volume 79.2 Å³ per formula unit, formation energy -35 kcal/mol
Same arrangement of atoms: ErCu4Cd, UPt4Au, MgCu4In, ZrNbCo4

---

Tb2Co17
Space group P6_3/mmc (No. 194), 38 atoms in the conventional cell
Cell: a = 8.288 Å, c = 8.069 Å
Tb ×2 at 0.0000 0.0000 0.7500
Tb ×2 at 0.3333 0.6667 0.2500
Co ×4 at 0.3333 0.6667 0.8932
Co ×6 at 0.5000 0.5000 0.0000
Co ×12 at 0.3288 0.3753 0.7500
Co ×12 at 0.1664 0.8336 0.0203
Volume 240.0 Å³ per formula unit, formation energy -38 kcal/mol
Same arrangement of atoms: Sm2Co17, Gd2Co17

---

Tb4Co3
Space group P-3 (No. 147), 21 atoms in the conventional cell
Cell: a = 11.253 Å, c = 4.070 Å
Tb ×6 at 0.6195 0.4852 0.7482
Tb ×6 at 0.7784 0.0244 0.7521
Co ×2 at 0.3333 0.6667 0.7535
Co ×6 at 0.2801 0.8423 0.7491
Co ×1 at 0.0000 0.0000 0.5000
Volume 148.8 Å³ per formula unit, formation energy -21 kcal/mol
Same arrangement of atoms: Y4Co3, Lu4Co3, Gd4Co3, Er4Co3

---

Tb2Co7
Space group R-3m (No. 166), 54 atoms in the conventional cell
Cell: a = 4.982 Å, c = 36.070 Å
Tb ×6 at 0.6667 0.3333 0.2817
Tb ×6 at 0.6667 0.3333 0.1850
Co ×3 at 0.3333 0.6667 0.1667
Co ×6 at 0.6667 0.3333 0.0547
Co ×6 at 0.3333 0.6667 0.2786
Co ×9 at 0.1667 0.3333 0.3333
Co ×18 at 0.6667 0.8333 0.2243
Volume 129.2 Å³ per formula unit, formation energy -29 kcal/mol
Same arrangement of atoms: Ce2Ir7, Ho2Ni7, Sm2Co7, Dy2Co7

---

Tb6CoTe2
Space group P-62m (No. 189), 9 atoms in the conventional cell
Cell: a = 8.272 Å, c = 3.933 Å
Tb ×3 at 0.0000 0.4036 0.5000
Tb ×3 at 0.0000 0.7634 0.0000
Co ×1 at 0.0000 0.0000 0.5000
Te ×2 at 0.3333 0.6667 0.0000
Volume 233.0 Å³ per formula unit, formation energy -162 kcal/mol
Same arrangement of atoms: Hf6NiSb2, Er6RuTe2, Er6CoBi2, Dy6FeSb2

---

TcCo
Space group P-6m2 (No. 187), 2 atoms in the conventional cell
Cell: a = 2.635 Å, c = 4.131 Å
Co ×1 at 0.6667 0.3333 0.5000
Tc ×1 at 0.0000 0.0000 0.0000
Volume 24.8 Å³ per formula unit, formation energy 4 kcal/mol
Same arrangement of atoms: VGa, MoRu, MoIr, PrNd

---

Tc3Co
Space group P6_3/mmc (No. 194), 8 atoms in the conventional cell
Cell: a = 5.344 Å, c = 4.270 Å
Co ×2 at 0.3333 0.6667 0.7500
Tc ×6 at 0.1665 0.3330 0.2500
Volume 52.8 Å³ per formula unit, formation energy -5 kcal/mol
Same arrangement of atoms: Hf3Sn, Yb3Y, HoEr3, AgAu3